## Crystal structures (calculated, machine-learned potential, ±5 kJ/mol per atom)

LuPb2
Space group Immm (No. 71), 6 atoms in the conventional cell
Cell: a = 3.587 Å, b = 4.272 Å, c = 10.440 Å
Lu ×2 at 0.0000 0.5000 0.5000
Pb ×4 at 0.0000 0.5000 0.8400
Volume 80.0 Å³ per formula unit, formation energy -77 kJ/mol

---

Y5Sb3
Space group P6_3/mcm (No. 193), 16 atoms in the conventional cell
Cell: a = 8.881 Å, c = 6.261 Å
Y ×4 at 0.6667 0.3333 0.5000
Y ×6 at 0.7525 0.7525 0.2500
Sb ×6 at 0.3892 0.3892 0.2500
Volume 213.8 Å³ per formula unit, formation energy -868 kJ/mol
Same arrangement of atoms: Lu5Ge3, Pr5Bi3, U5Ge3, Yb5Pt3

---

ZrN2F6
Space group Pca2_1 (No. 29), 72 atoms in the conventional cell
Cell: a = 15.938 Å, b = 5.748 Å, c = 12.840 Å
Zr ×4 at 0.1345 0.4880 0.9913
Zr ×4 at 0.0032 0.9047 0.9758
N ×4 at 0.2324 0.9739 0.7138
N ×4 at 0.1521 0.5744 0.3102
N ×4 at 0.1361 0.3696 0.3005
N ×4 at 0.0647 0.6057 0.7068
F ×4 at 0.0700 0.1915 0.0336
F ×4 at 0.8967 0.4779 0.1241
F ×4 at 0.2227 0.4697 0.0882
F ×4 at 0.1828 0.3619 0.8693
F ×4 at 0.3627 0.2453 0.8967
F ×4 at 0.0099 0.5653 0.9253
F ×4 at 0.0620 0.7016 0.0939
F ×4 at 0.1352 0.8197 0.9345
F ×4 at 0.8328 0.3526 0.9101
F ×4 at 0.9112 0.9849 0.0603
F ×4 at 0.9920 0.0658 0.8482
F ×4 at 0.2314 0.9708 0.1211
Volume 147.0 Å³ per formula unit, formation energy -1557 kJ/mol

---

SrCdSn
Space group C2/m (No. 12), 12 atoms in the conventional cell
Cell: a = 11.577 Å, b = 4.925 Å, c = 7.974 Å, β = 131.66 °
Sr ×4 at 0.4539 0.0000 0.7004
Cd ×4 at 0.3429 0.5000 0.9095
Sn ×4 at 0.1637 0.0000 0.7112
Volume 84.9 Å³ per formula unit, formation energy -162 kJ/mol